Relaxed crystal structure (computed, from a machine-learned potential, ±3 kJ/mol per atom)

Li2CrV3O8
Space group P-1 (No. 2), 28 atoms in the conventional cell
Cell: a = 5.154 Å, b = 5.759 Å, c = 10.359 Å, α = 98.74 °, β = 101.42 °, γ = 107.56 °
Li ×2; neighbours 6 O at 2.03–2.21 Å
Li ×1; neighbours 6 O at 2.08–2.17 Å
Li ×1; neighbours 6 O at 2.04–2.20 Å
V ×2; neighbours 6 O at 1.86–2.04 Å, 1 V at 2.85 Å
V ×2; neighbours 6 O at 1.94–2.04 Å, 1 V at 2.85 Å
V ×2; neighbours 6 O at 1.85–2.08 Å
Cr ×2; neighbours 6 O at 1.97–2.02 Å
O ×2; neighbours 2 Cr at 1.97 Å, 1 V at 1.98 Å, 2 Li at 2.09–2.20 Å
O ×2; neighbours 2 V at 1.91–1.97 Å, 1 Cr at 1.97 Å, 1 Li at 2.08 Å
O ×2; neighbours 3 V at 1.90–2.04 Å, 2 Li at 2.12–2.21 Å
O ×2; neighbours 3 V at 1.89–2.00 Å, 1 Li at 2.05 Å
O ×2; neighbours 2 V at 1.85–2.08 Å, 1 Cr at 2.02 Å, 2 Li at 2.17 Å
O ×2; neighbours 2 V at 1.91–1.96 Å, 1 Cr at 1.97 Å, 1 Li at 2.04 Å
O ×2; neighbours 3 V at 1.94–2.04 Å, 2 Li at 2.03–2.21 Å
O ×2; neighbours 2 V at 1.86–2.02 Å, 1 Cr at 1.99 Å, 1 Li at 2.08 Å
Volume 139.9 Å³ per formula unit, formation energy -3273 kJ/mol